# Relaxed crystal structures (calculated, from a machine-learned potential, ±1.2 kcal/mol per atom)

CsV2O5
Space group Cm (No. 8), 16 atoms in the conventional cell
Cell: a = 10.257 Å, b = 5.699 Å, c = 5.191 Å, β = 91.79 °
Cs ×2 at 0.4738 0.5000 0.1317; neighbours 12 O at 3.23–4.06 Å
V ×2 at 0.3365 0.0000 0.5858; neighbours 4 O at 1.62–1.80 Å
V ×2 at 0.1600 0.5000 0.6072; neighbours 4 O at 1.62–1.87 Å
O ×4 at 0.2561 0.2512 0.4770; neighbours 2 V at 1.74–1.87 Å, 2 Cs at 3.23–3.65 Å
O ×2 at 0.4972 0.0000 0.4584; neighbours 2 V at 1.80–1.82 Å, 2 Cs at 3.32 Å
O ×2 at 0.3476 0.0000 0.8971; neighbours 1 V at 1.62 Å, 3 Cs at 3.34–4.06 Å
O ×2 at 0.1751 0.5000 0.9181; neighbours 1 V at 1.62 Å, 3 Cs at 3.23–3.71 Å
Volume 151.6 Å³ per formula unit, formation energy -441 kcal/mol

---

Ba4Cu4La4B3O18
Space group Pmm2 (No. 25), 33 atoms in the conventional cell
Cell: a = 7.716 Å, b = 8.029 Å, c = 7.548 Å
Ba ×4 at 0.2586 0.7455 0.5074; neighbours 11 O at 2.72–3.29 Å
La ×4 at 0.2477 0.7648 0.9888; neighbours 7 O at 2.40–2.58 Å
Cu ×1 at 0.0000 0.5000 0.7935; neighbours 4 O at 1.95–2.02 Å
Cu ×1 at 0.5000 0.0000 0.7686; neighbours 5 O at 1.93–2.40 Å
Cu ×1 at 0.0000 0.0000 0.7573; neighbours 5 O at 1.95–2.28 Å
Cu ×1 at 0.5000 0.5000 0.7665; neighbours 5 O at 2.02–2.16 Å
B ×1 at 0.0000 0.5000 0.2723; neighbours 3 O at 1.38 Å
B ×1 at 0.5000 0.0000 0.2682; neighbours 3 O at 1.38–1.40 Å
B ×1 at 0.0000 0.0000 0.2737; neighbours 3 O at 1.37 Å
O ×2 at 0.2482 0.5000 0.8400; neighbours 2 Cu at 1.95–2.02 Å, 2 La at 2.40 Å, 2 Ba at 3.19 Å
O ×2 at 0.7493 0.0000 0.7886; neighbours 2 Cu at 1.93–1.95 Å, 2 La at 2.42 Å, 2 Ba at 2.95 Å
O ×2 at 0.5000 0.7514 0.7897; neighbours 2 Cu at 2.00–2.03 Å, 2 La at 2.46 Å, 2 Ba at 2.83 Å
O ×2 at 0.0000 0.2484 0.7848; neighbours 2 Cu at 2.01–2.02 Å, 2 La at 2.46 Å, 2 Ba at 2.89 Å
O ×1 at 0.0000 0.5000 0.4549; neighbours 1 B at 1.38 Å, 4 Ba at 2.83 Å
O ×1 at 0.5000 0.0000 0.4506; neighbours 1 B at 1.38 Å, 1 Cu at 2.40 Å, 4 Ba at 2.80 Å
O ×1 at 0.0000 0.0000 0.4555; neighbours 1 B at 1.37 Å, 1 Cu at 2.28 Å, 4 Ba at 2.88 Å
O ×1 at 0.5000 0.5000 0.4801; neighbours 1 Cu at 2.16 Å, 4 Ba at 2.72 Å
O ×2 at 0.8442 0.0000 0.1831; neighbours 1 B at 1.38 Å, 2 La at 2.49 Å, 2 Ba at 3.29 Å
O ×2 at 0.5000 0.8472 0.1801; neighbours 1 B at 1.40 Å, 2 La at 2.51 Å, 2 Ba at 3.20 Å
O ×2 at 0.0000 0.3489 0.1838; neighbours 1 B at 1.39 Å, 2 La at 2.58 Å, 2 Ba at 3.24 Å
Volume 467.6 Å³ per formula unit, formation energy -2063 kcal/mol

---

NiY2MnO6
Space group P2_1/c (No. 14), 20 atoms in the conventional cell
Cell: a = 5.195 Å, b = 5.531 Å, c = 9.041 Å, β = 124.62 °
Y ×4 at 0.7302 0.9271 0.2492; neighbours 9 O at 2.23–3.11 Å
Mn ×2 at 0.0000 0.5000 0.5000; neighbours 6 O at 1.89–1.92 Å
Ni ×2 at 0.5000 0.5000 0.0000; neighbours 6 O at 2.01–2.06 Å
O ×4 at 0.6502 0.6862 0.4488; neighbours 1 Mn at 1.90 Å, 1 Ni at 2.06 Å, 3 Y at 2.27–2.58 Å
O ×4 at 0.2362 0.7076 0.0557; neighbours 1 Mn at 1.92 Å, 1 Ni at 2.06 Å, 3 Y at 2.28–2.62 Å
O ×4 at 0.8640 0.9650 0.7581; neighbours 1 Mn at 1.89 Å, 1 Ni at 2.01 Å, 3 Y at 2.23–3.11 Å
Volume 106.9 Å³ per formula unit, formation energy -667 kcal/mol

---

Mg3Si4
Space group P1 (No. 1), 14 atoms in the conventional cell
Cell: a = 5.295 Å, b = 7.208 Å, c = 7.894 Å, α = 114.10 °, β = 100.05 °, γ = 90.59 °
Mg ×1 at 0.3307 0.0274 0.5824; neighbours 7 Si at 2.72–3.05 Å, 4 Mg at 3.22–3.38 Å
Mg ×1 at 0.6487 0.4835 0.8882; neighbours 5 Si at 2.74–3.13 Å, 5 Mg at 3.26–3.45 Å
Mg ×1 at 0.1914 0.7620 0.1140; neighbours 4 Si at 2.82–2.85 Å, 6 Mg at 3.26–3.50 Å
Mg ×1 at 0.6865 0.9607 0.9493; neighbours 4 Si at 2.71–2.82 Å, 6 Mg at 3.01–3.38 Å
Mg ×1 at 0.9750 0.7080 0.6495; neighbours 7 Si at 2.66–3.09 Å, 3 Mg at 3.01–3.50 Å
Mg ×1 at 0.2164 0.2653 0.0495; neighbours 6 Si at 2.70–3.13 Å, 4 Mg at 3.32–3.45 Å
Si ×1 at 0.4607 0.6715 0.6017; neighbours 2 Si at 2.33–2.41 Å, 5 Mg at 2.66–3.11 Å
Si ×1 at 0.8341 0.9190 0.3582; neighbours 3 Si at 2.36–2.50 Å, 2 Mg at 2.80–2.85 Å
Si ×1 at 0.5224 0.1256 0.2824; neighbours 3 Si at 2.39–2.48 Å, 4 Mg at 2.71–3.05 Å
Si ×1 at 0.8418 0.3440 0.2562; neighbours 3 Si at 2.36–2.43 Å, 3 Mg at 2.70–3.09 Å
Si ×1 at 0.5859 0.6215 0.3083; neighbours 3 Si at 2.36–2.41 Å, 4 Mg at 2.82–3.13 Å
Si ×1 at 0.1241 0.4042 0.7741; neighbours 2 Si at 2.41 Å, 6 Mg at 2.72–2.85 Å
Si ×1 at 0.2312 0.3506 0.4728; neighbours 4 Si at 2.33–2.48 Å, 3 Mg at 2.82–3.13 Å
Si ×1 at 0.8512 0.1031 0.7061; neighbours 2 Si at 2.41–2.50 Å, 6 Mg at 2.73–2.86 Å
Volume 134.9 Å³ per formula unit, formation energy 19 kcal/mol

---

TbEuRh2
Space group Fm-3m (No. 225), 16 atoms in the conventional cell
Cell: a = 6.849 Å
Tb ×4 at 0.0000 0.5000 0.5000; neighbours 8 Rh at 2.97 Å, 6 Eu at 3.42 Å, 12 Tb at 4.84 Å
Eu ×4 at 0.5000 0.0000 0.0000; neighbours 8 Rh at 2.97 Å, 6 Tb at 3.42 Å, 12 Eu at 4.84 Å
Rh ×8 at 0.7500 0.2500 0.7500; neighbours 4 Tb at 2.97 Å, 4 Eu at 2.97 Å, 6 Rh at 3.42 Å
Volume 80.3 Å³ per formula unit, formation energy -49 kcal/mol

---

Li2MnSiO4
Space group P2_1/c (No. 14), 32 atoms in the conventional cell
Cell: a = 5.927 Å, b = 5.288 Å, c = 10.888 Å, β = 96.73 °
Li ×4 at 0.4632 0.8172 0.3322; neighbours 4 O at 1.94–2.01 Å
Li ×4 at 0.2783 0.6821 0.0728; neighbours 4 O at 1.92–2.07 Å
Mn ×4 at 0.9303 0.6816 0.3316; neighbours 5 O at 2.01–2.44 Å
Si ×4 at 0.2441 0.3143 0.4119; neighbours 4 O at 1.62–1.68 Å
O ×4 at 0.4093 0.1903 0.3192; neighbours 1 Si at 1.62 Å, 3 Li at 2.00–2.07 Å, 1 Mn at 2.44 Å
O ×4 at 0.2629 0.6213 0.4237; neighbours 1 Si at 1.63 Å, 2 Li at 1.92–1.94 Å, 1 Mn at 2.13 Å
O ×4 at 0.2642 0.3239 0.0454; neighbours 1 Si at 1.62 Å, 2 Li at 1.92–1.97 Å, 1 Mn at 2.01 Å
O ×4 at 0.0199 0.7800 0.1601; neighbours 1 Si at 1.68 Å, 1 Li at 1.96 Å, 2 Mn at 2.07–2.14 Å
Volume 84.7 Å³ per formula unit, formation energy -488 kcal/mol

---

Ba2Bi
Space group I4/mmm (No. 139), 12 atoms in the conventional cell
Cell: a = 5.230 Å, c = 19.026 Å
Ba ×4 at 0.0000 0.5000 0.5000; neighbours 4 Bi at 3.65 Å, 12 Ba at 3.70–5.23 Å
Ba ×4 at 0.0000 0.0000 0.6796; neighbours 5 Bi at 3.55–3.80 Å, 12 Ba at 4.30–5.23 Å
Bi ×4 at 0.0000 0.0000 0.8660; neighbours 9 Ba at 3.55–3.80 Å
Volume 130.1 Å³ per formula unit, formation energy -66 kcal/mol

---

VFeSb
Space group F-43m (No. 216), 12 atoms in the conventional cell
Cell: a = 5.786 Å
V ×4 at 0.7500 0.7500 0.2500; neighbours 4 Fe at 2.51 Å, 6 Sb at 2.89 Å
Fe ×4 at 0.0000 0.0000 0.5000; neighbours 4 V at 2.51 Å, 4 Sb at 2.51 Å
Sb ×4 at 0.7500 0.7500 0.7500; neighbours 4 Fe at 2.51 Å, 6 V at 2.89 Å
Volume 48.4 Å³ per formula unit, formation energy -15 kcal/mol